Formation energy in eV/atom of AX, Fm-3m (calculated, ±0.03 eV/atom)

| A \ X | O | Se | Te |
| --- | --- | --- | --- |
| Zn | -1.727 |  | -0.327 |
| Cd | -1.331 | -0.660 | -0.396 |
| Hg | -0.342 | -0.151 | -0.096 |

Lowest-energy products of mixtures of solids, 0 K

ZnO + 2 Li = Zn + Li2O   -59 ± 1.8 kcal/mol
Hg2Cl2 + 2 UCl6 = 2 HgCl2 + 2 UCl5   -33 ± 3 kcal/mol
ThBr4 + Pd: no products of lower energy found
LiBr + Pr: no products of lower energy found
HfF4 + Th = Hf + ThF4   -41 ± 3 kcal/mol
3 Hg2F2 + 2 Er = 6 Hg + 2 ErF3   -466 ± 6 kcal/mol
ThF4 + AsF5: no products of lower energy found
Na2Se + ZrSe2 = Na2ZrSe3   -17 ± 4 kcal/mol
CoF3 + 3 Rb = Co + 3 RbF   -212 ± 3 kcal/mol
As2Te3 + PdTe2: no products of lower energy found

ZnE2O4, E = V, Cr, Fe and Cu, space group R3m (No. 160) (±0.03 eV per atom)

- ZnV2O4: a 5.930 Å, c 14.626 Å, E–O distance 1.91 Å, formation energy from the elements -16.26 eV per formula unit
- ZnCr2O4: a 5.859 Å, c 14.629 Å, E–O distance 1.88 Å, formation energy from the elements -14.87 eV per formula unit
- ZnFe2O4: a 5.932 Å, c 14.529 Å, E–O distance 1.90 Å, formation energy from the elements -12.15 eV per formula unit
- ZnCu2O4: a 5.850 Å, c 14.360 Å, E–O distance 1.93 Å, formation energy from the elements -5.54 eV per formula unit